# BaH2O2 polymorphs (calculated, ±3 kJ/mol)

A) P2_1/c, 61.6 Å³ per formula unit, relative energy 9.8 kJ/mol
   Ba: 8 O at 2.67–3.60 Å
   H: 1 O at 0.97 Å
   O: 1 H at 0.97 Å, 4 Ba at 2.67–3.60 Å

B) P2_1/c, 61.1 Å³ per formula unit, relative energy 0.0 kJ/mol
   Ba: 8 to 9 O at 2.63–3.64 Å
   H: 1 O at 0.97 Å
   O: 1 H at 0.97 Å, 4 to 5 Ba at 2.63–3.64 Å

C) P1, 61.6 Å³ per formula unit, relative energy 9.5 kJ/mol
   Ba: 8 to 9 O at 2.62–3.58 Å
   H: 1 O at 0.96 Å
   O: 1 H at 0.96 Å, 4 to 5 Ba at 2.62–3.58 Å

D) P2_1/c, 62.5 Å³ per formula unit, relative energy 5.8 kJ/mol
   Ba: 8 to 9 O at 2.58–3.43 Å
   H: 1 O at 0.96 Å
   O: 1 H at 0.96 Å, 3 to 5 Ba at 2.58–3.43 Å

E) P1, 61.6 Å³ per formula unit, relative energy 13.1 kJ/mol
   Ba: 8 to 9 O at 2.58–3.57 Å
   H: 1 O at 0.96 Å
   O: 1 H at 0.96 Å, 4 to 5 Ba at 2.58–3.57 Å

F) P2_1/c, 61.6 Å³ per formula unit, relative energy 6.9 kJ/mol
   Ba: 8 to 9 O at 2.60–3.39 Å
   H: 1 O at 0.96 Å
   O: 1 H at 0.96 Å, 3 to 5 Ba at 2.60–3.39 Å

# BaH2O3 polymorphs (±7 meV/atom)

a) Pm, 71.2 Å³ per formula unit, relative energy 14 meV/atom
   Ba: 10 O at 2.68–3.52 Å
   H: 1 O at 1.00 Å
   O: 2 H at 1.00 Å, 4 Ba at 2.78–3.52 Å
   O: 1 O at 1.51 Å, 4 Ba at 2.68–2.84 Å
   O: 1 O at 1.51 Å, 2 Ba at 2.69 Å
b) P-1, 102.4 Å³ per formula unit, relative energy 0 meV/atom
   Ba: 7 O at 2.67–3.49 Å
   H: 1 O at 0.96 Å
   H: 1 O at 0.96 Å
   O: 1 O at 1.21 Å, 1 Ba at 3.49 Å
   O: 1 H at 0.96 Å, 3 Ba at 2.70 Å
   O: 1 H at 0.96 Å, 3 Ba at 2.67–2.71 Å

# BaH2SiO4 polymorphs

1) P2_1/c, 97.4 Å³ per formula unit, energy above the lowest 14 meV/atom
   Ba: 9 O at 2.63–3.17 Å
   Si: 4 O at 1.59–1.70 Å
   H: 1 O at 1.00 Å
   H: 1 O at 0.96 Å
   O: 1 Si at 1.60 Å, 2 Ba at 2.75 Å
   O: 1 Si at 1.59 Å, 3 Ba at 2.63–2.90 Å
   O: 1 H at 1.00 Å, 1 Si at 1.66 Å, 2 Ba at 2.93–3.17 Å
   O: 1 H at 0.96 Å, 1 Si at 1.70 Å, 2 Ba at 2.85–2.91 Å

2) P2_1/c, 97.0 Å³ per formula unit, energy above the lowest 0 meV/atom
   Ba: 9 O at 2.69–3.09 Å
   Si: 4 O at 1.59–1.67 Å
   H: 1 O at 1.00 Å
   H: 1 O at 0.99 Å
   O: 1 Si at 1.61 Å, 2 Ba at 2.78–2.87 Å
   O: 1 Si at 1.59 Å, 3 Ba at 2.69–3.09 Å
   O: 1 H at 1.00 Å, 1 Si at 1.67 Å, 2 Ba at 2.81–3.07 Å
   O: 1 H at 0.99 Å, 1 Si at 1.67 Å, 2 Ba at 2.74–2.81 Å

# BaH4O3 polymorphs (±1.2 kcal/mol)

A) Pmc2_1, 84.2 Å³ per formula unit, relative energy 0.0 kcal/mol; a = 3.890 Å, b = 6.302 Å, c = 6.873 Å
   Ba (0.000, 0.146, 0.751): 9 O at 2.79–3.63 Å
   H (0.500, 0.805, 0.606): 1 O at 0.97 Å
   H (0.500, 0.482, 0.587): 1 O at 0.96 Å
   H (0.199, 0.627, 0.812): 1 O at 0.99 Å
   O (0.000, 0.709, 0.863): 2 H at 0.99 Å, 3 Ba at 2.82–3.63 Å
   O (0.500, 0.063, 0.034): 1 H at 0.97 Å, 4 Ba at 2.79 Å
   O (0.500, 0.464, 0.726): 1 H at 0.96 Å, 2 Ba at 2.80 Å

B) Pmc2_1, 80.8 Å³ per formula unit, relative energy 1.4 kcal/mol; a = 3.950 Å, b = 7.052 Å, c = 5.803 Å
   Ba (0.500, 0.819, 0.804): 9 O at 2.75–3.27 Å
   H (0.697, 0.370, 0.793): 1 O at 0.99 Å
   H (0.000, 0.526, 0.595): 1 O at 0.97 Å
   H (0.000, 0.907, 0.408): 1 O at 0.96 Å
   O (0.500, 0.283, 0.803): 2 H at 0.99 Å, 3 Ba at 2.98–3.27 Å
   O (0.000, 0.537, 0.762): 1 H at 0.97 Å, 2 Ba at 2.81 Å
   O (0.000, 0.986, 0.544): 1 H at 0.96 Å, 4 Ba at 2.75–2.78 Å

C) P-1, 84.0 Å³ per formula unit, relative energy 0.7 kcal/mol; a = 4.136 Å, b = 6.263 Å, c = 6.951 Å, α = 69.2 °, β = 86.7 °, γ = 89.7 °
   Ba (0.735, 0.637, 0.214): 10 O at 2.68–3.59 Å
   H (0.250, 0.873, 0.409): 1 O at 0.96 Å
   H (0.166, 0.278, 0.349): 1 O at 0.97 Å
   H (0.456, 0.825, 0.827): 1 O at 1.00 Å
   H (0.077, 0.830, 0.832): 1 O at 0.99 Å
   O (0.265, 0.891, 0.880): 2 H at 0.99 Å, 4 Ba at 2.79–3.59 Å
   O (0.209, 0.715, 0.431): 1 H at 0.96 Å, 3 Ba at 2.68–2.71 Å
   O (0.236, 0.323, 0.204): 1 H at 0.97 Å, 3 Ba at 2.82–2.88 Å

D) P2_1/m, 84.9 Å³ per formula unit, relative energy 0.8 kcal/mol; a = 6.282 Å, b = 4.149 Å, c = 7.044 Å, β = 112.3 °
   Ba (0.367, 0.250, 0.215): 10 O at 2.65–3.60 Å
   H (0.128, 0.750, 0.397): 1 O at 0.96 Å
   H (0.736, 0.750, 0.352): 1 O at 0.96 Å
   H (0.171, 0.562, 0.831): 1 O at 1.00 Å
   O (0.108, 0.750, 0.881): 2 H at 1.00 Å, 4 Ba at 2.80–3.60 Å
   O (0.289, 0.750, 0.423): 1 H at 0.96 Å, 3 Ba at 2.65–2.69 Å
   O (0.683, 0.750, 0.204): 1 H at 0.96 Å, 3 Ba at 2.85–2.89 Å